## Lowest-energy products of mixtures of solids, 0 K (computed, from a machine-learned potential)

9 HgCl2 + 9 KCl = 4 K2HgCl4 + KHg5Cl11
Formation energies (eV): HgCl2 −2.383; KCl −4.528; K2HgCl4 −11.512; KHg5Cl11 −16.555.
ΔE = 4×(−11.512) + 1×(−16.555) − 9×(−2.383) − 9×(−4.528) ≈ −0.40 ± 0.3 eV

Gd2Te3 + WTe2: no products of lower energy found

Tb2Se3 + Re: no products of lower energy found

Lu2S3 + Pd: no products of lower energy found

## Coordination of Hg by Cl alone, 142 crystal sites

{"neighbours": "2", "share": "5%"}
{"neighbours": "3", "share": "4%"}
{"neighbours": "4", "share": "20%"}
{"neighbours": "5", "share": "13%"}
{"neighbours": "6", "share": "56%"}
{"neighbours": "other", "share": "1%"}

## Lowest-energy products of mixtures of solids, 0 K

3 Hg2Cl2 + 2 Ac → 6 Hg + 2 AcCl3
Formation energies (kJ/mol): Hg2Cl2 -263.14; Ac 0.00; Hg 0.00; AcCl3 -1108.90.
ΔE = 6×(0.00) + 2×(-1108.90) − 3×(-263.14) − 2×(0.00) ≈ -1428 ± 30 kJ/mol

Ho2Te3 + ZrTe2: no products of lower energy found

15 HgCl2 + 6 Nb → Hg + 7 Hg2Cl2 + 2 Nb3Cl8
Formation energies (eV): HgCl2 -2.3834; Nb 0.0000; Hg 0.0000; Hg2Cl2 -2.7272; Nb3Cl8 -16.7275.
ΔE = 1×(0.0000) + 7×(-2.7272) + 2×(-16.7275) − 15×(-2.3834) − 6×(0.0000) ≈ -16.79 ± 0.8 eV

Pr2O3 + Yb2O3: no products of lower energy found

3 HfTe2 + 4 Y → 3 Hf + 2 Y2Te3
Formation energies (eV): HfTe2 -2.97; Y 0.00; Hf 0.00; Y2Te3 -8.41.
ΔE = 3×(0.00) + 2×(-8.41) − 3×(-2.97) − 4×(0.00) = -7.91 ± 0.5 eV

HgCl2 + PaCl5: no products of lower energy found
IrF4 + NbF5: no products of lower energy found
ZnBr2 + NdBr3: no products of lower energy found
MgS + SnS2: no products of lower energy found
2 UO3 + Re ⟶ ReO2 + 2 UO2   -34 ± 4 kcal/mol
2 PBr5 + 5 Mn ⟶ 2 P + 5 MnBr2   -366 ± 8 kcal/mol
WTe2 + 2 PdTe ⟶ W + 2 PdTe2   -4 ± 6 kcal/mol
XeF4 + HoF3: no products of lower energy found
CaBr2 + SnBr4: no products of lower energy found
BN + Cr: no products of lower energy found

Hg2Cl2 + PbCl2: no products of lower energy found
CaTe + Zn: no products of lower energy found
ThI4 + SnI2: no products of lower energy found
Co2S3 + Pr2S3: no products of lower energy found
TiCl4 + Ru: no products of lower energy found
FeBr2 + MnBr2: no products of lower energy found

Hg2Cl2 + NdCl3: no products of lower energy found
PtO2 + Au: no products of lower energy found
TbN + Sr: no products of lower energy found
CeBr3 + CoBr2: no products of lower energy found
Sr3N2 + NH3 → 3 SrHN   −63 ± 7 kcal/mol
HgI2 + ZrI4: no products of lower energy found

## Crystal structures (±0.03 eV per atom)

### Hg7InS6Cl5
Space group P-1 (No. 2), 38 atoms in the conventional cell
Cell: a = 7.358 Å, b = 10.390 Å, c = 13.674 Å, α = 109.20 °, β = 105.22 °, γ = 93.60 °
In ×2 at 0.8839 0.1399 0.3232; neighbours 4 Cl at 2.48–2.55 Å, 2 S at 2.59–2.66 Å
Hg ×1 at 0.0000 0.0000 0.0000; neighbours 2 S at 2.35 Å, 2 Cl at 3.21 Å
Hg ×2 at 0.3723 0.9579 0.2288; neighbours 2 S at 2.36 Å, 4 Cl at 3.04–3.23 Å
Hg ×2 at 0.6219 0.5420 0.7712; neighbours 3 S at 2.36–3.12 Å, 3 Cl at 2.89–3.18 Å
Hg ×2 at 0.7165 0.8814 0.4369; neighbours 2 S at 2.35 Å, 2 Cl at 3.12–3.20 Å
Hg ×2 at 0.3069 0.7076 0.9391; neighbours 3 S at 2.42–2.56 Å, 2 Cl at 3.21–3.23 Å
Hg ×2 at 0.2160 0.3635 0.9414; neighbours 3 S at 2.36–3.11 Å, 1 Cl at 2.78 Å
Hg ×2 at 0.0183 0.3878 0.6599; neighbours 3 S at 2.39–2.69 Å, 1 Cl at 3.02 Å
Hg ×1 at 0.5000 0.5000 0.5000; neighbours 2 S at 2.34 Å
S ×2 at 0.0422 0.4967 0.8512; neighbours 4 Hg at 2.36–3.12 Å
S ×2 at 0.6369 0.3762 0.6083; neighbours 3 Hg at 2.34–2.69 Å
S ×2 at 0.6293 0.7319 0.9283; neighbours 3 Hg at 2.38–2.42 Å
S ×2 at 0.1289 0.8325 0.0652; neighbours 4 Hg at 2.35–3.11 Å
S ×2 at 0.8679 0.7136 0.4922; neighbours 2 Hg at 2.35–2.39 Å, 1 In at 2.59 Å
S ×2 at 0.6065 0.0726 0.3981; neighbours 2 Hg at 2.36 Å, 1 In at 2.66 Å
Cl ×2 at 0.4865 0.3197 0.8305; neighbours 4 Hg at 2.78–3.23 Å
Cl ×2 at 0.6768 0.0286 0.1328; neighbours 1 In at 2.48 Å, 2 Hg at 3.04–3.21 Å
Cl ×2 at 0.1391 0.2061 0.2485; neighbours 1 In at 2.52 Å, 3 Hg at 3.16–3.21 Å
Cl ×2 at 0.0243 0.9226 0.3258; neighbours 1 In at 2.55 Å, 3 Hg at 3.12–3.23 Å
Cl ×2 at 0.7480 0.3590 0.3347; neighbours 1 In at 2.52 Å, 2 Hg at 3.02–3.13 Å
Volume 469.9 Å³ per formula unit, formation energy -11.30 eV per formula unit

### K2HgCl4
Space group Pnma (No. 62), 28 atoms in the conventional cell
Cell: a = 11.730 Å, b = 9.429 Å, c = 7.846 Å
K ×4 at 0.0000 0.5000 0.5000; neighbours 8 Cl at 3.08–3.70 Å
K ×4 at 0.5000 0.0000 0.5000; neighbours 8 Cl at 3.08–3.73 Å
Hg ×4 at 0.7364 0.2500 0.7467; neighbours 4 Cl at 2.30–3.01 Å
Cl ×8 at 0.7690 0.5060 0.2467; neighbours 1 Hg at 2.30 Å, 4 K at 3.33–3.73 Å
Cl ×4 at 0.5244 0.2500 0.2502; neighbours 4 K at 3.08 Å
Cl ×4 at 0.5202 0.7500 0.2499; neighbours 2 Hg at 2.86–3.01 Å, 4 K at 3.08 Å
Volume 216.9 Å³ per formula unit, formation energy -10.92 eV per formula unit